# Crystal structures (calculated, ±0.05 eV/atom)

### Zr3Cl
Space group P-1 (No. 2), 8 atoms in the conventional cell
Cell: a = 5.186 Å, b = 6.152 Å, c = 6.625 Å, α = 117.28 °, β = 91.19 °, γ = 112.39 °
Zr ×2 at 0.8722 0.2287 0.9816; neighbours 1 Cl at 2.49 Å
Zr ×2 at 0.5401 0.5881 0.8034; neighbours 2 Cl at 2.47–2.67 Å
Zr ×2 at 0.8624 0.2026 0.4219; neighbours 3 Cl at 2.62 Å
Cl ×2 at 0.3369 0.1461 0.4329; neighbours 6 Zr at 2.47–2.67 Å
Volume 84.3 Å³ per formula unit, formation energy -0.398 eV/atom

### MgDy4Ru
Space group F-43m (No. 216), 96 atoms in the conventional cell
Cell: a = 13.584 Å
Dy ×16 at 0.0945 0.5945 0.0945; neighbours 3 Ru at 2.81 Å, 9 Dy at 3.45–3.67 Å, 3 Mg at 3.51 Å
Dy ×24 at 0.9379 0.7500 0.2500; neighbours 2 Ru at 2.75 Å, 2 Mg at 3.51 Å, 10 Dy at 3.59–3.67 Å
Dy ×24 at 0.8107 0.0000 0.0000; neighbours 2 Mg at 3.29 Å, 2 Ru at 3.45 Å, 10 Dy at 3.45–3.64 Å
Mg ×16 at 0.3294 0.8294 0.3294; neighbours 3 Mg at 3.05 Å, 9 Dy at 3.29–3.51 Å
Ru ×16 at 0.3886 0.3886 0.3886; neighbours 9 Dy at 2.75–3.45 Å
Volume 156.6 Å³ per formula unit, formation energy -0.223 eV/atom
Same arrangement of atoms: Ho4PtCd, Tb4PtCd, Dy4PdCd, Er4RhIn